Crystal structure (computed, machine-learned potential, ±0.05 eV per atom)

Mg14ZrMn
Space group Amm2 (No. 38), 32 atoms in the conventional cell
Cell: a = 10.135 Å, b = 6.285 Å, c = 11.088 Å
Mg ×2 at 0.0000 0.5000 0.6672
Mg ×2 at 0.0000 0.0000 0.6666
Mg ×4 at 0.5000 0.7454 0.4210
Mg ×4 at 0.0000 0.7520 0.4170
Mg ×8 at 0.2557 0.7517 0.5843
Mg ×4 at 0.2606 0.0000 0.3282
Mg ×4 at 0.2503 0.5000 0.3306
Zr ×2 at 0.5000 0.0000 0.6718
Mn ×2 at 0.5000 0.5000 0.6634
Volume 353.2 Å³ per formula unit, formation energy 0.70 eV per formula unit